# Lowest-energy products of mixtures of solids, 0 K (calculated)

Dy2Se3 + 2 Sm -> Dy + DySe + 2 SmSe
Formation energies (kJ/mol): Dy2Se3 −1047.3; Sm 0.0; Dy 0.0; DySe −395.9; SmSe −435.8.
ΔE = 1×(0.0) + 1×(−395.9) + 2×(−435.8) − 1×(−1047.3) − 2×(0.0) ≈ −220 ± 30 kJ/mol

TcBr4 + PbBr2: no products of lower energy found

RuBr3 + SnBr4: no products of lower energy found

CoO + PdO -> CoPdO2
Formation energies (kJ/mol): CoO −232.4; PdO −112.9; CoPdO2 −399.6.
ΔE = 1×(−399.6) − 1×(−232.4) − 1×(−112.9) ≈ −54 ± 6 kJ/mol

Sm2Se3 + 3 Sr -> 2 Sm + 3 SrSe
Formation energies (kJ/mol): Sm2Se3 −1049.9; Sr 0.0; Sm 0.0; SrSe −459.5.
ΔE = 2×(0.0) + 3×(−459.5) − 1×(−1049.9) − 3×(0.0) ≈ −329 ± 30 kJ/mol

Li2O + Ca -> 2 Li + CaO
Formation energies (kJ/mol): Li2O −601; Ca 0; Li 0; CaO −635.
ΔE = 2×(0) + 1×(−635) − 1×(−601) − 1×(0) = −34 ± 8 kJ/mol

ErCl3 + FeCl3: no products of lower energy found

PbSe + Ca -> Pb + CaSe
Formation energies (kJ/mol): PbSe −98; Ca 0; Pb 0; CaSe −447.
ΔE = 1×(0) + 1×(−447) − 1×(−98) − 1×(0) = −349 ± 11 kJ/mol

RhCl3 + VCl5: no products of lower energy found

Tb2O3 + Cd: no products of lower energy found

* * *

9 NiTe + 5 Tb2Te3 -> 3 Ni3Te2 + 2 Tb5Te9   −3 ± 30 kcal/mol
AsCl3 + SbCl3: no products of lower energy found
EuTe + HgTe: no products of lower energy found
HgTe + Pb -> Hg + PbTe   −7 ± 3 kcal/mol